Crystal structures (calculated, machine-learned potential, ±5 kJ/mol per atom)

### HoPdSb
Space group F-43m (No. 216), 12 atoms in the conventional cell
Cell: a = 6.626 Å
Ho ×4 at 0.5000 0.5000 0.5000; neighbours 4 Sb at 2.87 Å, 6 Pd at 3.31 Å, 12 Ho at 4.69 Å
Sb ×4 at 0.2500 0.2500 0.7500; neighbours 4 Ho at 2.87 Å, 4 Pd at 2.87 Å
Pd ×4 at 0.0000 0.0000 0.0000; neighbours 4 Sb at 2.87 Å, 6 Ho at 3.31 Å
Volume 72.7 Å³ per formula unit, formation energy -242 kJ/mol
Same arrangement of atoms: KOsSn, LiPrSn, LuAuSn, ZrFeTe

---

### HoPd2Sb
Space group Fm-3m (No. 225), 16 atoms in the conventional cell
Cell: a = 6.676 Å
Ho ×4 at 0.0000 0.5000 0.0000; neighbours 8 Pd at 2.89 Å, 6 Sb at 3.34 Å, 12 Ho at 4.72 Å
Sb ×4 at 0.0000 0.5000 0.5000; neighbours 8 Pd at 2.89 Å, 6 Ho at 3.34 Å
Pd ×8 at 0.7500 0.7500 0.2500; neighbours 4 Ho at 2.89 Å, 4 Sb at 2.89 Å, 6 Pd at 3.34 Å
Volume 74.4 Å³ per formula unit, formation energy -384 kJ/mol
Same arrangement of atoms: TbRh2Cd, PmAg2Sn

HoXPd2, X = Er, Tm, Yb and Lu, space group Fm-3m (No. 225) (±0.05 eV/atom)

compound  a (Å)  volume per formula unit (Å³)  X–Pd distance (Å)  formation energy from the elements (eV/atom)
HoErPd2   6.881  81.5                          2.98               -0.940
HoTmPd2   6.872  81.1                          2.98               -0.943
HoYbPd2   6.892  81.8                          2.98               -0.846
HoLuPd2   6.850  80.4                          2.97               -0.946

Crystal structures (±5 kJ/mol per atom)

### HoPdGe
Space group Imm2 (No. 44), 36 atoms in the conventional cell
Cell: a = 4.350 Å, b = 20.660 Å, c = 7.508 Å
Ho ×4 at 0.5000 0.8327 0.9585
Ho ×4 at 0.5000 0.6665 0.0343
Ho ×2 at 0.0000 0.0000 0.4527
Ho ×2 at 0.0000 0.5000 0.5324
Ge ×4 at 0.5000 0.5944 0.6563
Ge ×4 at 0.5000 0.7645 0.3367
Ge ×4 at 0.5000 0.9347 0.6537
Pd ×4 at 0.5000 0.5725 0.3240
Pd ×4 at 0.5000 0.7331 0.6661
Pd ×4 at 0.5000 0.8960 0.3271
Volume 56.2 Å³ per formula unit, formation energy -315 kJ/mol

---

### Na2MnCPO7
Space group P1 (No. 1), 48 atoms in the conventional cell
Cell: a = 8.227 Å, b = 8.372 Å, c = 10.142 Å, α = 107.52 °, β = 108.45 °, γ = 103.77 °
Na ×1 at 0.2355 0.2354 0.2367
Na ×1 at 0.7502 0.7258 0.2403
Na ×1 at 0.4912 0.0116 0.2609
Na ×1 at 0.9599 0.4657 0.2241
Na ×1 at 0.5222 0.0182 0.7655
Na ×1 at 0.2353 0.2658 0.7557
Na ×1 at 0.7834 0.7691 0.7675
Na ×1 at 0.3913 0.7054 0.9102
Mn ×1 at 0.9356 0.1835 0.3580
Mn ×1 at 0.4464 0.6870 0.3477
Mn ×1 at 0.5624 0.3116 0.6532
Mn ×1 at 0.0689 0.8122 0.6471
P ×1 at 0.1933 0.9534 0.4276
P ×1 at 0.6926 0.4345 0.4239
P ×1 at 0.3172 0.5703 0.5751
P ×1 at 0.8088 0.0441 0.5774
C ×1 at 0.7575 0.0050 0.0734
C ×1 at 0.2662 0.5249 0.0784
C ×1 at 0.7384 0.4834 0.9182
C ×1 at 0.2416 0.9909 0.9298
O ×1 at 0.3068 0.0546 0.0714
O ×1 at 0.8237 0.5720 0.0569
O ×1 at 0.4170 0.6725 0.1478
O ×1 at 0.9025 0.1555 0.1490
O ×1 at 0.6953 0.9427 0.1561
O ×1 at 0.2205 0.4808 0.1785
O ×1 at 0.2863 0.8580 0.3417
O ×1 at 0.0852 0.0392 0.3349
O ×1 at 0.7680 0.3079 0.3357
O ×1 at 0.5924 0.5076 0.3163
O ×1 at 0.1582 0.4283 0.4272
O ×1 at 0.5496 0.3128 0.4592
O ×1 at 0.0537 0.8174 0.4536
O ×1 at 0.6682 0.8950 0.4200
O ×1 at 0.3350 0.1020 0.5838
O ×1 at 0.4663 0.6774 0.5374
O ×1 at 0.9437 0.1760 0.5451
O ×1 at 0.8443 0.5827 0.5705
O ×1 at 0.2611 0.7131 0.6672
O ×1 at 0.4037 0.4896 0.6822
O ×1 at 0.7115 0.1356 0.6604
O ×1 at 0.9209 0.9641 0.6723
O ×1 at 0.7778 0.5215 0.8144
O ×1 at 0.2985 0.0616 0.8496
O ×1 at 0.5902 0.3360 0.8554
O ×1 at 0.1053 0.8313 0.8485
O ×1 at 0.6845 0.9281 0.9308
O ×1 at 0.1877 0.4470 0.9398
Volume 146.9 Å³ per formula unit, formation energy -2533 kJ/mol

---

### LiNiCd2
Space group P4/mmm (No. 123), 4 atoms in the conventional cell
Cell: a = 4.427 Å, c = 3.157 Å
Li ×1 at 0.5000 0.5000 0.5000
Cd ×2 at 0.5000 0.0000 0.0000
Ni ×1 at 0.0000 0.0000 0.5000
Volume 61.9 Å³ per formula unit, formation energy -49 kJ/mol
Same arrangement of atoms: MnPd2Ga, Rh2ZnSn, Hf2MnZn, Sc2CoNi

---

### MgLu4Ni
Space group F-43m (No. 216), 96 atoms in the conventional cell
Cell: a = 13.291 Å
Lu ×16 at 0.3464 0.3464 0.8464
Lu ×24 at 0.6874 0.5000 0.5000
Lu ×24 at 0.0639 0.7500 0.7500
Mg ×16 at 0.5796 0.5796 0.0796
Ni ×16 at 0.6420 0.6420 0.6420
Volume 146.7 Å³ per formula unit, formation energy -118 kJ/mol
Same arrangement of atoms: Ho4NiCd, MgTb4Ir, Nd4PtCd, Dy4IrCd

Crystal structures (±0.05 eV/atom)

Pr3Ho
Space group I4/mmm (No. 139), 8 atoms in the conventional cell
Cell: a = 5.079 Å, c = 10.132 Å
Pr ×4; neighbours 4 Ho at 3.59 Å, 10 Pr at 3.59–5.07 Å
Pr ×2; neighbours 8 Pr at 3.59 Å, 4 Ho at 3.59 Å
Ho ×2; neighbours 12 Pr at 3.59 Å
Volume 130.7 Å³ per formula unit, formation energy 0.025 eV/atom

Cu3La8O16
Space group P1 (No. 1), 27 atoms in the conventional cell
Cell: a = 6.860 Å, b = 7.906 Å, c = 9.088 Å, α = 102.83 °, β = 109.30 °, γ = 106.45 °
La ×1; neighbours 7 O at 2.35–2.84 Å
La ×1; neighbours 7 O at 2.35–3.00 Å
La ×1; neighbours 8 O at 2.40–2.86 Å
La ×1; neighbours 8 O at 2.32–2.97 Å
La ×1; neighbours 7 O at 2.32–2.83 Å
La ×1; neighbours 8 O at 2.35–3.00 Å
La ×1; neighbours 7 O at 2.32–2.93 Å
La ×1; neighbours 8 O at 2.35–2.77 Å
Cu ×1; neighbours 2 O at 1.78 Å
Cu ×1; neighbours 4 O at 1.89–2.03 Å
Cu ×1; neighbours 4 O at 1.94–2.32 Å
O ×1; neighbours 1 O at 1.51 Å, 1 Cu at 2.32 Å, 4 La at 2.68–2.77 Å
O ×1; neighbours 4 La at 2.38–2.46 Å
O ×1; neighbours 2 Cu at 1.78–1.95 Å, 4 La at 2.63–2.93 Å
O ×1; neighbours 1 O at 1.51 Å, 2 La at 2.46–2.48 Å
O ×1; neighbours 4 La at 2.37–2.46 Å
O ×1; neighbours 4 La at 2.32–2.43 Å
O ×1; neighbours 4 La at 2.35–2.41 Å
O ×1; neighbours 4 La at 2.42–2.47 Å
O ×1; neighbours 1 Cu at 1.89 Å, 4 La at 2.62–2.78 Å
O ×1; neighbours 1 O at 1.49 Å, 1 Cu at 1.78 Å, 2 La at 2.50 Å
O ×1; neighbours 2 Cu at 1.94–2.02 Å, 4 La at 2.71–2.86 Å
O ×1; neighbours 2 Cu at 1.94–2.03 Å, 4 La at 2.62–3.00 Å
O ×1; neighbours 4 La at 2.35–2.44 Å
O ×1; neighbours 4 La at 2.32–2.41 Å
O ×1; neighbours 4 La at 2.35–2.40 Å
O ×1; neighbours 1 O at 1.49 Å, 1 Cu at 2.22 Å, 4 La at 2.58–3.00 Å
Volume 418.1 Å³ per formula unit, formation energy -2.842 eV/atom

KLaPrSbO6
Space group P4_2 (No. 77), 40 atoms in the conventional cell
Cell: a = 8.440 Å, c = 8.302 Å
K ×2; neighbours 12 O at 2.73–3.35 Å
K ×2; neighbours 12 O at 2.73–3.37 Å
La ×2; neighbours 8 O at 2.56–2.66 Å
La ×2; neighbours 8 O at 2.41–2.80 Å
Pr ×4; neighbours 6 O at 2.28–2.39 Å
Sb ×4; neighbours 6 O at 1.97–2.02 Å
O ×4; neighbours 1 Sb at 2.01 Å, 1 Pr at 2.34 Å, 2 La at 2.66–2.80 Å, 2 K at 2.81–3.32 Å
O ×4; neighbours 1 Sb at 1.98 Å, 1 Pr at 2.29 Å, 1 La at 2.56 Å, 2 K at 2.73–3.35 Å
O ×4; neighbours 1 Sb at 2.02 Å, 1 Pr at 2.34 Å, 2 La at 2.63–2.78 Å, 2 K at 2.82–3.37 Å
O ×4; neighbours 1 Sb at 1.98 Å, 1 Pr at 2.29 Å, 1 La at 2.59 Å, 2 K at 2.73–3.31 Å
O ×4; neighbours 1 Sb at 1.99 Å, 1 Pr at 2.28 Å, 1 La at 2.41 Å, 2 K at 3.05 Å
O ×4; neighbours 1 Sb at 1.97 Å, 1 Pr at 2.39 Å, 1 La at 2.47 Å, 2 K at 3.05 Å
Volume 147.8 Å³ per formula unit, formation energy -2.812 eV/atom

Br2
Space group P-1 (No. 2), 32 atoms in the conventional cell
Cell: a = 7.943 Å, b = 12.341 Å, c = 12.556 Å, α = 69.78 °, β = 79.37 °, γ = 73.16 °
Br ×2; neighbours 1 Br at 2.30 Å
Br ×2; neighbours 1 Br at 2.30 Å
Br ×2; neighbours 1 Br at 2.30 Å
Br ×2; neighbours 1 Br at 2.30 Å
Br ×2; neighbours 1 Br at 2.30 Å
Br ×2; neighbours 1 Br at 2.30 Å
Br ×2; neighbours 1 Br at 2.31 Å
Br ×2; neighbours 1 Br at 2.31 Å
Br ×2; neighbours 1 Br at 2.30 Å
Br ×2; neighbours 1 Br at 2.30 Å
Br ×2; neighbours 1 Br at 2.31 Å
Br ×2; neighbours 1 Br at 2.31 Å
Br ×2; neighbours 1 Br at 2.30 Å
Br ×2; neighbours 1 Br at 2.30 Å
Br ×2; neighbours 1 Br at 2.30 Å
Br ×2; neighbours 1 Br at 2.30 Å
Volume 68.8 Å³ per formula unit, formation energy 0.033 eV/atom

Polymorphs of HoPt2In (±0.6 kcal/mol)

a) Fm-3m, 74.3 Å³ per formula unit, energy above the lowest 0.0 kcal/mol
   Ho: 8 Pt at 2.89 Å, 6 In at 3.34 Å, 12 Ho at 4.72 Å
   In: 8 Pt at 2.89 Å, 6 Ho at 3.34 Å
   Pt: 4 Ho at 2.89 Å, 4 In at 2.89 Å, 6 Pt at 3.34 Å
b) P6_3/mmc, 78.7 Å³ per formula unit, energy above the lowest 6.5 kcal/mol
   Ho: 6 Pt at 2.82 Å, 6 In at 3.40 Å, 8 Ho at 4.06–4.73 Å
   In: 8 Pt at 2.75–3.03 Å, 6 Ho at 3.40 Å
   Pt: 4 Pt at 2.63–3.08 Å, 4 In at 2.75–3.03 Å, 3 Ho at 2.82 Å

Crystal structure (±0.05 eV per atom)

HoPt2In
Space group Fm-3m (No. 225), 16 atoms in the conventional cell
Cell: a = 6.673 Å
Ho ×4 at 0.0000 0.0000 0.5000; neighbours 8 Pt at 2.89 Å, 6 In at 3.34 Å, 12 Ho at 4.72 Å
In ×4 at 0.0000 0.0000 0.0000; neighbours 8 Pt at 2.89 Å, 6 Ho at 3.34 Å
Pt ×8 at 0.7500 0.7500 0.2500; neighbours 4 Ho at 2.89 Å, 4 In at 2.89 Å, 6 Pt at 3.34 Å
Volume 74.3 Å³ per formula unit, formation energy -3.80 eV per formula unit
Same arrangement of atoms: YPd2Hg, ErPt2In, YPd2Cd, YRh2Sn